## AXIn, space group P-62m: distance from A to its nearest neighbours in Å (computed, machine-learned potential)

A \ X  Ni    Pd    Pt
La     3.04  3.09  3.09
Nd     2.97  3.04  3.04
Sm     2.95  3.02
Tb           2.99  2.99

## A2AgXCl6, space group Fm-3m: volume per formula unit in Å³ (±2%)

| A \ X | Al | In | Tl |
| --- | --- | --- | --- |
| K |  | 270.8 |  |
| Rb | 250.0 | 274.0 | 280.7 |
| Cs | 259.1 | 280.7 | 286.1 |

## A2AgXF6, space group Fm-3m: distance from A to its nearest neighbours in Å

A \ X,Al,Ga,In
K,,3.00,3.12
Rb,3.00,,3.14
Cs,3.07,3.10,3.19

## Cs2AXCl6, space group Fm-3m: distance from A to its nearest neighbours in Å

| A \ X | As | Sb | Bi |
| --- | --- | --- | --- |
| Na |  | 2.70 | 2.69 |
| K | 2.91 | 2.91 | 2.91 |
| Rb | 3.02 |  | 3.02 |

## Cs2AXCl6, space group Fm-3m: lattice parameter a in Å (±0.7%)

| A \ X | Al | In | Tl |
| --- | --- | --- | --- |
| Na | 10.16 |  | 10.51 |
| K | 10.50 | 10.81 | 10.91 |
| Rb |  | 11.02 | 11.12 |

## Cs2ABiX6, space group Fm-3m: formation energy in eV per formula unit (±0.03 eV per atom)

| A \ X | F | Cl | Br |
| --- | --- | --- | --- |
| Li | -27.72 |  | -15.09 |
| Na | -27.76 | -18.23 |  |
| K | -27.60 | -18.18 | -15.13 |
| Rb | -27.29 | -17.96 |  |